## Crystal structure (calculated, ±0.05 eV/atom)

### Er5Ge3C
Space group P6_3/mcm (No. 193), 18 atoms in the conventional cell
Cell: a = 8.337 Å, c = 6.331 Å
Er ×4 at 0.3333 0.6667 0.5000; neighbours 6 Ge at 2.98 Å, 8 Er at 3.17–3.70 Å
Er ×6 at 0.7776 0.0000 0.2500; neighbours 2 C at 2.44 Å, 5 Ge at 2.96–3.53 Å, 10 Er at 3.21–3.70 Å
Ge ×6 at 0.4099 0.0000 0.2500; neighbours 9 Er at 2.96–3.53 Å
C ×2 at 0.0000 0.0000 0.5000; neighbours 6 Er at 2.44 Å
Volume 190.5 Å³ per formula unit, formation energy -0.880 eV/atom
Same arrangement of atoms: Er5BSi3, Dy5BGe3, La5Sn3C, La5Pb3C